# Crystal structures (calculated, ±0.05 eV per atom)

Ti2FeIn
Space group F-43m (No. 216), 16 atoms in the conventional cell
Cell: a = 6.339 Å
Ti ×4 at 0.2500 0.2500 0.2500; neighbours 4 In at 2.74 Å, 4 Ti at 2.74 Å, 6 Fe at 3.17 Å
Ti ×4 at 0.5000 0.5000 0.0000; neighbours 4 Fe at 2.74 Å, 4 Ti at 2.74 Å, 6 In at 3.17 Å
In ×4 at 0.0000 0.5000 0.0000; neighbours 4 Fe at 2.74 Å, 10 Ti at 2.74–3.17 Å
Fe ×4 at 0.7500 0.7500 0.7500; neighbours 10 Ti at 2.74–3.17 Å, 4 In at 2.74 Å
Volume 63.7 Å³ per formula unit, formation energy -0.31 eV per formula unit
Same arrangement of atoms: Li2AuSb, Mn2NiSi, ZrPtZn2, Mn2RhGa

---

ZnFe2P2O8
Space group C2/c (No. 15), 104 atoms in the conventional cell
Cell: a = 15.977 Å, b = 4.815 Å, c = 16.864 Å, β = 117.58 °
Zn ×8 at 0.7373 0.4272 0.1615; neighbours 5 O at 2.05–2.16 Å
Fe ×8 at 0.8753 0.4435 0.0394; neighbours 5 O at 2.02–2.19 Å
Fe ×4 at 0.0000 0.0000 0.0000; neighbours 6 O at 1.98–2.41 Å
Fe ×4 at 0.0000 0.6971 0.7500; neighbours 4 O at 1.95–2.00 Å
P ×8 at 0.1002 0.4740 0.1340; neighbours 4 O at 1.53 Å
P ×8 at 0.1605 0.9442 0.3814; neighbours 4 O at 1.52–1.55 Å
O ×8 at 0.8812 0.8217 0.8884; neighbours 1 P at 1.54 Å, 1 Zn at 2.07 Å, 1 Fe at 2.14 Å
O ×8 at 0.7445 0.1021 0.0763; neighbours 1 P at 1.54 Å, 1 Fe at 2.02 Å, 1 Zn at 2.16 Å
O ×8 at 0.1085 0.9950 0.4376; neighbours 1 P at 1.54 Å, 2 Fe at 2.19–2.41 Å
O ×8 at 0.9252 0.3411 0.9485; neighbours 1 P at 1.54 Å, 2 Fe at 1.98–2.09 Å
O ×8 at 0.1071 0.0502 0.2861; neighbours 1 P at 1.52 Å, 1 Fe at 1.95 Å
O ×8 at 0.6790 0.8728 0.8833; neighbours 1 P at 1.55 Å, 1 Zn at 2.05 Å, 1 Fe at 2.07 Å
O ×8 at 0.9883 0.5213 0.8516; neighbours 1 P at 1.54 Å, 2 Fe at 2.00–2.11 Å
O ×8 at 0.1879 0.4071 0.7132; neighbours 1 P at 1.53 Å, 2 Zn at 2.05–2.15 Å
Volume 143.7 Å³ per formula unit, formation energy -28.27 eV per formula unit

---

HoCr2Si2C
Space group P4/mmm (No. 123), 6 atoms in the conventional cell
Cell: a = 3.952 Å, c = 5.204 Å
Ho ×1 at 0.5000 0.5000 0.5000; neighbours 2 C at 2.60 Å, 8 Si at 3.03 Å, 8 Cr at 3.27 Å, 4 Ho at 3.95 Å
Cr ×2 at 0.5000 0.0000 0.0000; neighbours 2 C at 1.98 Å, 4 Si at 2.44 Å, 4 Cr at 2.79 Å, 4 Ho at 3.27 Å
Si ×2 at 0.0000 0.0000 0.2741; neighbours 1 Si at 2.35 Å, 4 Cr at 2.44 Å, 4 Ho at 3.03 Å
C ×1 at 0.5000 0.5000 0.0000; neighbours 4 Cr at 1.98 Å, 2 Ho at 2.60 Å
Volume 81.3 Å³ per formula unit, formation energy -2.82 eV per formula unit
Same arrangement of atoms: ErCr2Si2C, SmCr2Si2C, DyCr2Si2C

---

Li3Al2VO6
Space group P-1 (No. 2), 24 atoms in the conventional cell
Cell: a = 5.274 Å, b = 5.744 Å, c = 7.699 Å, α = 90.89 °, β = 97.79 °, γ = 90.46 °
Li ×2 at 0.1761 0.8428 0.0940; neighbours 5 O at 1.99–2.10 Å
Li ×2 at 0.3516 0.6610 0.4222; neighbours 5 O at 1.96–2.24 Å
Li ×2 at 0.5074 0.8332 0.7464; neighbours 5 O at 1.94–2.17 Å
Al ×2 at 0.1813 0.1665 0.5888; neighbours 5 O at 1.76–2.00 Å
Al ×2 at 0.6539 0.6734 0.0766; neighbours 5 O at 1.78–2.01 Å
V ×2 at 0.9987 0.6676 0.7523; neighbours 5 O at 1.88–2.10 Å
O ×2 at 0.9718 0.6641 0.2531; neighbours 2 Al at 1.82–2.01 Å, 1 V at 1.91 Å, 2 Li at 2.02–2.24 Å
O ×2 at 0.1705 0.1879 0.0754; neighbours 1 Al at 1.78 Å, 1 V at 1.88 Å, 3 Li at 1.99–2.10 Å
O ×2 at 0.1404 0.8512 0.5812; neighbours 2 Al at 1.82–2.00 Å, 1 V at 1.92 Å, 2 Li at 2.07–2.17 Å
O ×2 at 0.3136 0.3211 0.4256; neighbours 1 Al at 1.76 Å, 3 Li at 1.94–1.98 Å, 1 V at 2.00 Å
O ×2 at 0.5295 0.8315 0.2456; neighbours 2 Al at 1.78–1.85 Å, 3 Li at 1.94–2.06 Å
O ×2 at 0.3422 0.6424 0.9236; neighbours 2 Al at 1.81–1.89 Å, 2 Li at 2.02–2.04 Å, 1 V at 2.10 Å
Volume 115.5 Å³ per formula unit, formation energy -34.02 eV per formula unit

---

La4Bi2O9
Space group P1 (No. 1), 15 atoms in the conventional cell
Cell: a = 5.776 Å, b = 5.819 Å, c = 9.228 Å, α = 72.31 °, β = 84.13 °, γ = 88.22 °
La ×1 at 0.4674 0.4903 0.9991; neighbours 6 O at 2.35–2.57 Å
La ×1 at 0.0266 0.6505 0.7045; neighbours 7 O at 2.36–2.61 Å
La ×1 at 0.5049 0.8073 0.3604; neighbours 5 O at 2.29–2.51 Å
La ×1 at 0.4611 0.1252 0.7202; neighbours 6 O at 2.27–2.47 Å
Bi ×1 at 0.9196 0.0299 0.9775; neighbours 5 O at 2.12–2.48 Å
Bi ×1 at 0.0745 0.3628 0.4041; neighbours 4 O at 2.07–2.53 Å
O ×1 at 0.7503 0.3180 0.8242; neighbours 1 Bi at 2.12 Å, 3 La at 2.46–2.57 Å
O ×1 at 0.2250 0.8156 0.8604; neighbours 3 La at 2.27–2.43 Å, 1 Bi at 2.48 Å
O ×1 at 0.8408 0.6293 0.4627; neighbours 1 Bi at 2.18 Å, 2 La at 2.32–2.61 Å
O ×1 at 0.7295 0.8173 0.8588; neighbours 1 Bi at 2.26 Å, 3 La at 2.42–2.48 Å
O ×1 at 0.3000 0.9841 0.5246; neighbours 3 La at 2.29–2.59 Å, 1 Bi at 2.53 Å
O ×1 at 0.2185 0.3116 0.8782; neighbours 1 Bi at 2.33 Å, 3 La at 2.35–2.45 Å
O ×1 at 0.2811 0.4609 0.5461; neighbours 1 Bi at 2.07 Å, 3 La at 2.41–2.51 Å
O ×1 at 0.6300 0.1180 0.1468; neighbours 2 La at 2.30–2.40 Å, 1 Bi at 2.32 Å
O ×1 at 0.2996 0.5766 0.2279; neighbours 1 Bi at 2.08 Å, 2 La at 2.42–2.47 Å
Volume 294.0 Å³ per formula unit, formation energy -41.92 eV per formula unit

---

Na8CaSi5Ge3SO24
Space group P1 (No. 1), 126 atoms in the conventional cell
Cell: a = 8.765 Å, b = 8.812 Å, c = 21.838 Å, α = 86.83 °, β = 86.99 °, γ = 60.23 °
Na: neighbours 5 to 8 O at 2.18–3.04 Å
Ca: neighbours 6 to 7 O at 2.13–3.05 Å
Si: neighbours 4 O at 1.57–1.76 Å
Ge: neighbours 4 to 6 O at 1.73–2.15 Å
S: neighbours 4 O at 1.45–1.50 Å
O: neighbours 0 to 1 S at 1.45–1.50 Å, 0 to 1 Ca at 2.13–3.05 Å, 1 to 4 Na at 2.18–3.04 Å, 0 to 1 Si at 1.57–1.76 Å, 0 to 1 Ge at 1.73–2.15 Å
Volume 487.1 Å³ per formula unit, formation energy -104.27 eV per formula unit